LFe3B4O12 in R32 (No. 155): L = La, Nd, Gd, Tb and Er (computed, ±0.03 eV per atom)

compound    a (Å)  c (Å)  volume per formula unit (Å³)  formation energy from the elements (eV per formula unit)
LaFe3B4O12  9.600  7.617  202.6                         -50.29
NdFe3B4O12  9.565  7.569  199.9                         -50.22
GdFe3B4O12  9.536  7.534  197.8                         -50.20
TbFe3B4O12  9.526  7.526  197.1                         -50.27
ErFe3B4O12  9.505  7.503  195.7                         -50.35

EFe5Al7 in Imm2 (No. 44): E = Tb, Er, Tm, Yb and Lu (±0.05 eV per atom)

compound  a (Å)  b (Å)  c (Å)  volume per formula unit (Å³)  E–Al distance (Å)  formation energy from the elements (eV per formula unit)
TbFe5Al7  5.011  8.660  8.653  187.7                         2.90               -4.66
ErFe5Al7  5.004  8.632  8.621  186.2                         2.88               -4.70
TmFe5Al7  5.003  8.626  8.614  185.9                         2.88               -4.67
YbFe5Al7  5.007  8.631  8.623  186.3                         2.88               -4.02
LuFe5Al7  4.999  8.611  8.598  185.1                         2.87               -4.64

TFe6Ge6 in P6/mmm (No. 191): T = Ti, Zr and Hf

compound  a (Å)  c (Å)  energy of formation (eV per formula unit)
TiFe6Ge6  5.004  8.025  -2.45
ZrFe6Ge6  5.051  8.072  -3.29
HfFe6Ge6  5.039  8.056  -2.97

JHO2 in P2_1/m (No. 11): J = La, Sm, Gd, Tb, Ho, Er, Yb and Lu

- LaHO2: a 4.440 Å, b 3.924 Å, c 6.392 Å, β 107.4 °, volume per formula unit 53.1 Å³, formation energy from the elements -11.30 eV per formula unit
- SmHO2: a 4.340 Å, b 3.737 Å, c 6.119 Å, β 108.2 °, volume per formula unit 47.1 Å³, formation energy from the elements -11.34 eV per formula unit
- GdHO2: a 4.322 Å, b 3.693 Å, c 6.054 Å, β 108.7 °, volume per formula unit 45.8 Å³, formation energy from the elements -11.44 eV per formula unit
- TbHO2: a 4.299 Å, b 3.660 Å, c 6.007 Å, β 108.7 °, volume per formula unit 44.8 Å³, formation energy from the elements -11.53 eV per formula unit
- HoHO2: a 4.277 Å, b 3.610 Å, c 5.932 Å, β 108.9 °, volume per formula unit 43.3 Å³, formation energy from the elements -11.67 eV per formula unit
- ErHO2: a 4.267 Å, b 3.590 Å, c 5.903 Å, β 109.0 °, volume per formula unit 42.8 Å³, formation energy from the elements -11.73 eV per formula unit
- YbHO2: a 4.244 Å, b 3.555 Å, c 5.845 Å, β 109.0 °, volume per formula unit 41.7 Å³, formation energy from the elements -11.09 eV per formula unit
- LuHO2: a 4.235 Å, b 3.532 Å, c 5.816 Å, β 109.2 °, volume per formula unit 41.1 Å³, formation energy from the elements -11.76 eV per formula unit

TIrSn in P-62m (No. 189): T = Sm, Ho, Er and Yb (±5 kJ/mol per atom)

| compound | a (Å) | c (Å) | T–Ir distance (Å) | formation energy (kJ/mol) |
| --- | --- | --- | --- | --- |
| SmIrSn | 7.364 | 4.056 | 3.01 | -262 |
| HoIrSn | 7.384 | 3.881 | 2.97 | -271 |
| ErIrSn | 7.416 | 3.819 | 2.96 | -271 |
| YbIrSn | 7.369 | 3.850 | 2.95 | -203 |

GNi3Ga2 in P-62m (No. 189): G = Sm, Ho, Er and Lu (±1.2 kcal/mol per atom)

compound,a (Å),c (Å),volume per formula unit (Å³),G–Ni distance (Å),energy of formation (kcal/mol)
SmNi3Ga2,8.785,4.069,90.7,2.84,-82
HoNi3Ga2,8.704,4.042,88.4,2.82,-84
ErNi3Ga2,8.691,4.035,88.0,2.82,-84
LuNi3Ga2,8.662,4.020,87.1,2.81,-83